Crystal structures of Cu2Hg2SF6 (computed, from a machine-learned potential, ±7 meV/atom)

1) P-1, 155.2 Å³ per formula unit, relative energy 0 meV/atom; a = 7.378 Å, b = 7.437 Å, c = 7.669 Å, α = 62.6 °, β = 61.9 °, γ = 61.4 °
   Cu: 4 to 6 F at 1.88–2.30 Å
   Hg: 2 S at 2.32 Å, 2 to 4 F at 2.53–2.66 Å
   S: 4 Hg at 2.32 Å
   F: 1 to 2 Cu at 1.88–2.30 Å, 0 to 2 Hg at 2.53–2.66 Å

2) Cc, 155.4 Å³ per formula unit, relative energy 0 meV/atom; a = 10.655 Å, b = 10.943 Å, c = 7.530 Å, β = 134.9 °
   Cu: 6 F at 1.88–2.27 Å
   Hg: 2 S at 2.34 Å, 3 F at 2.48–2.61 Å
   S: 4 Hg at 2.34 Å
   F: 2 Cu at 1.88–2.27 Å, 1 Hg at 2.48–2.61 Å

* * *

Crystal structures of Cu2HgGeS4 (±5 kJ/mol)

1) I-42m, 157.2 Å³ per formula unit, relative energy 0.0 kJ/mol
   Cu: 4 S at 2.30 Å
   Hg: 4 S at 2.54 Å
   Ge: 4 S at 2.23 Å
   S: 1 Ge at 2.23 Å, 2 Cu at 2.30 Å, 1 Hg at 2.54 Å

2) Pmn2_1, 157.4 Å³ per formula unit, relative energy 0.8 kJ/mol
   Cu: 4 S at 2.30–2.33 Å
   Hg: 4 S at 2.52–2.55 Å
   Ge: 4 S at 2.23 Å
   S: 1 Ge at 2.23 Å, 2 Cu at 2.30–2.33 Å, 1 Hg at 2.55 Å
   S: 1 Ge at 2.23 Å, 2 Cu at 2.31 Å, 1 Hg at 2.52 Å
   S: 1 Ge at 2.23 Å, 2 Cu at 2.30 Å, 1 Hg at 2.53 Å